# Relaxed crystal structure (computed, ±0.05 eV per atom)

### Ho2PdGe6
Space group Amm2 (No. 38), 18 atoms in the conventional cell
Cell: a = 4.049 Å, b = 3.979 Å, c = 21.622 Å
Ho ×2 at 0.0000 0.0000 0.6639; neighbours 10 Ge at 3.07–3.38 Å, 4 Pd at 3.09 Å, 6 Ho at 3.98–4.05 Å
Ho ×2 at 0.0000 0.5000 0.5009; neighbours 10 Ge at 2.95–3.11 Å, 6 Ho at 3.98–4.05 Å
Ge ×2 at 0.5000 0.0000 0.7871; neighbours 2 Pd at 2.45 Å, 5 Ge at 2.47–2.84 Å, 2 Ho at 3.35 Å
Ge ×2 at 0.5000 0.0000 0.9013; neighbours 5 Ge at 2.47–2.84 Å, 2 Ho at 2.96 Å
Ge ×2 at 0.5000 0.5000 0.6102; neighbours 1 Pd at 2.39 Å, 2 Ge at 2.52 Å, 6 Ho at 3.07–3.11 Å
Ge ×2 at 0.0000 0.5000 0.7858; neighbours 2 Pd at 2.46 Å, 5 Ge at 2.46–2.84 Å, 2 Ho at 3.30 Å
Ge ×2 at 0.0000 0.5000 0.8998; neighbours 5 Ge at 2.46–2.84 Å, 2 Ho at 2.96 Å
Ge ×2 at 0.5000 0.0000 0.5389; neighbours 2 Ge at 2.52 Å, 6 Ho at 2.95–3.38 Å
Pd ×2 at 0.5000 0.5000 0.7209; neighbours 5 Ge at 2.39–2.46 Å, 4 Ho at 3.09 Å
Volume 174.2 Å³ per formula unit, formation energy -5.10 eV per formula unit